Crystal structures (calculated, from a machine-learned potential, ±0.05 eV per atom)

### Mg14VZn
Space group P-6m2 (No. 187), 16 atoms in the conventional cell
Cell: a = 6.271 Å, c = 10.031 Å
Mg ×3 at 0.6657 0.8328 0.0000; neighbours 10 Mg at 3.10–3.14 Å, 2 Zn at 3.14 Å
Mg ×3 at 0.6691 0.8345 0.5000; neighbours 10 Mg at 3.09–3.16 Å, 2 V at 3.14 Å
Mg ×6 at 0.8281 0.1719 0.2504; neighbours 10 Mg at 3.04–3.23 Å, 1 V at 3.06 Å, 1 Zn at 3.06 Å
Mg ×2 at 0.3333 0.6667 0.2510; neighbours 12 Mg at 3.09–3.14 Å
V ×1 at 0.6667 0.3333 0.5000; neighbours 12 Mg at 3.06–3.14 Å
Zn ×1 at 0.6667 0.3333 0.0000; neighbours 12 Mg at 3.06–3.14 Å
Volume 341.6 Å³ per formula unit, formation energy 1.24 eV per formula unit

### InTeBr
Space group P2_1/c (No. 14), 12 atoms in the conventional cell
Cell: a = 7.257 Å, b = 7.538 Å, c = 8.361 Å, β = 117.65 °
In ×4 at 0.9764 0.2980 0.1164; neighbours 1 Br at 2.53 Å, 3 Te at 2.77–2.83 Å
Te ×4 at 0.2205 0.1295 0.4413; neighbours 3 In at 2.77–2.83 Å
Br ×4 at 0.6803 0.0980 0.9138; neighbours 1 In at 2.53 Å
Volume 101.3 Å³ per formula unit, formation energy -2.03 eV per formula unit

### Na8Ga2Ti2Si5SO24
Space group P1 (No. 1), 126 atoms in the conventional cell
Cell: a = 8.845 Å, b = 8.857 Å, c = 21.324 Å, α = 90.44 °, β = 90.15 °, γ = 119.80 °
Na: neighbours 6 to 8 O at 2.29–3.02 Å
Ti: neighbours 6 O at 1.79–2.31 Å
Ga: neighbours 5 to 6 O at 1.83–2.20 Å
Si: neighbours 4 O at 1.60–1.65 Å
S: neighbours 4 O at 1.45–1.48 Å
O: neighbours 0 to 1 Si at 1.60–1.65 Å, 0 to 1 Ga at 1.83–2.20 Å, 1 to 3 Na at 2.29–3.02 Å, 0 to 1 Ti at 1.79–2.31 Å, 0 to 1 S at 1.45–1.48 Å
Volume 483.2 Å³ per formula unit, formation energy -111.67 eV per formula unit

* * *

Crystal structure (±3 kJ/mol per atom)

LiV2OF5
Space group P1 (No. 1), 36 atoms in the conventional cell
Cell: a = 5.132 Å, b = 5.388 Å, c = 16.707 Å, α = 84.81 °, β = 81.80 °, γ = 61.95 °
Li ×1 at 0.2226 0.0745 0.4419; neighbours 4 F at 1.87–2.30 Å, 1 O at 1.96 Å
Li ×1 at 0.6274 0.7925 0.9268; neighbours 4 F at 1.90–2.24 Å, 1 O at 1.97 Å
Li ×1 at 0.2846 0.4019 0.0602; neighbours 3 F at 1.88–2.15 Å, 2 O at 1.88–2.46 Å
Li ×1 at 0.3578 0.5722 0.6721; neighbours 5 F at 1.90–2.33 Å, 1 O at 1.96 Å
V ×1 at 0.6516 0.6038 0.1322; neighbours 1 O at 1.80 Å, 5 F at 1.89–2.08 Å
V ×1 at 0.2263 0.2670 0.2452; neighbours 1 O at 1.85 Å, 5 F at 1.93–2.03 Å
V ×1 at 0.8591 0.8995 0.3739; neighbours 1 O at 1.85 Å, 5 F at 1.93–2.01 Å
V ×1 at 0.7655 0.7336 0.7469; neighbours 1 O at 1.81 Å, 5 F at 1.92–2.04 Å
V ×1 at 0.1133 0.1536 0.6286; neighbours 1 O at 1.81 Å, 5 F at 1.95–2.03 Å
V ×1 at 0.0224 0.9771 0.9992; neighbours 1 O at 1.83 Å, 5 F at 1.93–2.04 Å
V ×1 at 0.5168 0.4780 0.4939; neighbours 1 O at 1.79 Å, 5 F at 1.92–2.07 Å
V ×1 at 0.3783 0.3922 0.8763; neighbours 1 O at 1.83 Å, 5 F at 1.96–2.02 Å
O ×1 at 0.0320 0.4039 0.1537; neighbours 2 V at 1.80–1.85 Å, 1 Li at 1.88 Å
O ×1 at 0.0526 0.4468 0.6873; neighbours 2 V at 1.81 Å, 1 Li at 1.96 Å
O ×1 at 0.8019 0.1879 0.4374; neighbours 2 V at 1.79–1.85 Å, 1 Li at 1.96 Å
O ×1 at 0.3070 0.6851 0.9381; neighbours 2 V at 1.83 Å, 2 Li at 1.97–2.46 Å
F ×1 at 0.2357 0.8010 0.0918; neighbours 2 V at 1.93–2.07 Å, 1 Li at 2.15 Å
F ×1 at 0.6877 0.3002 0.0622; neighbours 1 Li at 1.88 Å, 2 V at 2.02 Å
F ×1 at 0.2148 0.8064 0.5670; neighbours 2 V at 2.03–2.07 Å, 1 Li at 2.08 Å
F ×1 at 0.5448 0.9455 0.1817; neighbours 2 V at 1.89–1.99 Å
F ×1 at 0.6919 0.3540 0.5981; neighbours 1 Li at 1.90 Å, 2 V at 1.99–2.03 Å
F ×1 at 0.5198 0.5232 0.7745; neighbours 1 Li at 1.95 Å, 2 V at 1.96–2.04 Å
F ×1 at 0.7922 0.7585 0.0255; neighbours 1 Li at 1.91 Å, 2 V at 2.01–2.08 Å
F ×1 at 0.0321 0.0347 0.2815; neighbours 2 V at 1.93–1.95 Å
F ×1 at 0.6948 0.7350 0.4636; neighbours 2 V at 1.96–1.98 Å, 1 Li at 2.30 Å
F ×1 at 0.5173 0.9156 0.6622; neighbours 2 V at 1.92–1.99 Å, 1 Li at 2.33 Å
F ×1 at 0.9275 0.5807 0.3123; neighbours 2 V at 1.94–1.97 Å
F ×1 at 0.9547 0.5893 0.8488; neighbours 1 Li at 1.90 Å, 2 V at 1.99–2.02 Å
F ×1 at 0.2627 0.2743 0.5259; neighbours 1 Li at 1.93 Å, 2 V at 1.96–2.06 Å
F ×1 at 0.4388 0.1093 0.3456; neighbours 1 Li at 1.87 Å, 2 V at 2.01–2.03 Å
F ×1 at 0.2621 0.6912 0.4126; neighbours 2 V at 1.92–2.01 Å, 1 Li at 2.08 Å
F ×1 at 0.2547 0.2005 0.9729; neighbours 2 Li at 1.96–2.24 Å, 2 V at 2.02–2.04 Å
F ×1 at 0.9944 0.9477 0.7157; neighbours 2 V at 1.95–1.99 Å, 1 Li at 2.11 Å
F ×1 at 0.4684 0.4565 0.2224; neighbours 2 V at 1.93–1.97 Å
F ×1 at 0.4696 0.0386 0.8230; neighbours 2 V at 2.00–2.03 Å, 1 Li at 2.10 Å
F ×1 at 0.7820 0.1566 0.9102; neighbours 2 V at 1.95–1.99 Å
Volume 100.9 Å³ per formula unit, formation energy -2617 kJ/mol